# Relaxed crystal structures (calculated, from a machine-learned potential, ±0.05 eV per atom)

CuCrHfS4
Space group P2_1/m (No. 11), 14 atoms in the conventional cell
Cell: a = 6.137 Å, b = 3.544 Å, c = 12.518 Å, β = 100.85 °
Hf ×2 at 0.7547 0.2500 0.4967
Cr ×2 at 0.2617 0.2500 0.9887
Cu ×2 at 0.6855 0.7500 0.7990
S ×2 at 0.3831 0.7500 0.8881
S ×2 at 0.6317 0.7500 0.6188
S ×2 at 0.8767 0.2500 0.8971
S ×2 at 0.1282 0.2500 0.6229
Volume 133.7 Å³ per formula unit, formation energy -7.82 eV per formula unit

LiYb2Rh
Space group Fm-3m (No. 225), 16 atoms in the conventional cell
Cell: a = 6.889 Å
Li ×4 at 0.0000 0.0000 0.0000
Yb ×8 at 0.2500 0.2500 0.7500
Rh ×4 at 0.0000 0.0000 0.5000
Volume 81.7 Å³ per formula unit, formation energy -1.04 eV per formula unit
Same arrangement of atoms: LiYb2Ir, La2CdHg, Ce2AgHg, BeCo2Al

BaInHfTiO6
Space group F-43m (No. 216), 40 atoms in the conventional cell
Cell: a = 8.042 Å
Ba ×4 at 0.7500 0.7500 0.7500
Hf ×4 at 0.0000 0.0000 0.0000
Ti ×4 at 0.5000 0.5000 0.5000
In ×4 at 0.7500 0.7500 0.2500
O ×24 at 0.7569 0.0000 0.5000
Volume 130.0 Å³ per formula unit, formation energy -29.57 eV per formula unit
Same arrangement of atoms: NaBaCeNbO6, BaNdCrSnO6, SrCaTbGeO6, EuCrHfSnO6